Relaxed crystal structures (calculated, from a machine-learned potential, ±3 kJ/mol per atom)

### KSrGdWO6
Space group F-43m (No. 216), 40 atoms in the conventional cell
Cell: a = 8.306 Å
K ×4 at 0.2500 0.2500 0.7500
Sr ×4 at 0.2500 0.2500 0.2500
Gd ×4 at 0.0000 0.5000 0.0000
W ×4 at 0.5000 0.5000 0.0000
O ×24 at 0.7697 0.0000 0.0000
Volume 143.3 Å³ per formula unit, formation energy -2805 kJ/mol
Same arrangement of atoms: SrEuZrTiO6, NaBaCeBiO6, NaEuDySbO6, NaSrPrWO6

### KGdTiO4
Space group Pbcm (No. 57), 28 atoms in the conventional cell
Cell: a = 12.908 Å, b = 5.443 Å, c = 5.359 Å
K ×4 at 0.4049 0.4812 0.7500
Gd ×4 at 0.8969 0.9776 0.7500
Ti ×4 at 0.7515 0.4938 0.7500
O ×4 at 0.2057 0.7500 0.5000
O ×4 at 0.9355 0.5610 0.7500
O ×4 at 0.7707 0.7500 0.5000
O ×4 at 0.3829 0.9710 0.7500
Volume 94.1 Å³ per formula unit, formation energy -2215 kJ/mol

### KGdV4O12
Space group Cm (No. 8), 36 atoms in the conventional cell
Cell: a = 10.116 Å, b = 6.534 Å, c = 7.601 Å, β = 91.75 °
K ×2 at 0.0286 0.0000 0.4911
Gd ×2 at 0.5647 0.0000 0.9987
V ×4 at 0.2959 0.7524 0.7264
V ×4 at 0.2868 0.7565 0.2207
O ×4 at 0.4496 0.7687 0.8087
O ×4 at 0.4481 0.2305 0.1938
O ×2 at 0.7173 0.0000 0.7722
O ×2 at 0.2173 0.0000 0.7300
O ×2 at 0.2303 0.0000 0.2992
O ×2 at 0.7134 0.0000 0.2548
O ×4 at 0.7220 0.2712 0.0147
O ×4 at 0.3133 0.7218 0.5126
Volume 251.1 Å³ per formula unit, formation energy -4456 kJ/mol